# Crystal structures of Fe13Ti7O30 (computed, ±8 kcal/mol)

1) P1, 509.1 Å³ per formula unit, energy above the lowest 0.0 kcal/mol
   Ti: 6 O at 1.83–2.19 Å
   Fe: 6 O at 1.93–2.22 Å
   O: 1 to 2 Ti at 1.83–2.19 Å, 2 to 3 Fe at 1.93–2.22 Å
2) P1, 509.0 Å³ per formula unit, energy above the lowest 12.4 kcal/mol
   Ti: 6 O at 1.82–2.20 Å, 0 to 1 Ti at 2.86 Å, 0 to 1 Fe at 2.79 Å
   Fe: 6 O at 1.91–2.29 Å, 0 to 1 Ti at 2.79 Å
   O: 1 to 2 Ti at 1.82–2.20 Å, 2 to 3 Fe at 1.91–2.29 Å
3) P1, 508.2 Å³ per formula unit, energy above the lowest 6.6 kcal/mol
   Ti: 6 O at 1.83–2.19 Å, 0 to 1 Fe at 2.83 Å
   Fe: 6 O at 1.91–2.19 Å, 0 to 1 Ti at 2.83 Å
   O: 1 to 2 Ti at 1.83–2.19 Å, 2 to 3 Fe at 1.91–2.19 Å

# FeTi3Z2P6O24 in R3 (No. 146): Z = V, Mn, Co and Ni (±3 kJ/mol per atom)

| compound | a (Å) | c (Å) | Z–O distance (Å) | formation energy (kJ/mol) |
| --- | --- | --- | --- | --- |
| FeTi3V2P6O24 | 8.553 | 20.479 | 2.14 | −9233 |
| FeTi3Mn2P6O24 | 8.556 | 20.780 | 2.15 | −9260 |
| FeTi3Co2P6O24 | 8.536 | 20.393 | 2.11 | −8855 |
| FeTi3Ni2P6O24 | 8.522 | 20.259 | 2.09 | −8807 |

# Relaxed crystal structures (±1.2 kcal/mol per atom)

### Ti3Fe
Space group P-6m2 (No. 187), 4 atoms in the conventional cell
Cell: a = 2.943 Å, c = 8.442 Å
Ti ×1; neighbours 12 Ti at 2.90–2.94 Å
Ti ×2; neighbours 3 Fe at 2.53 Å, 10 Ti at 2.90–3.74 Å
Fe ×1; neighbours 6 Ti at 2.53 Å, 6 Fe at 2.94 Å
Volume 63.3 Å³ per formula unit, formation energy 7 kcal/mol

---

### Ti2Fe
Space group Fd-3m (No. 227), 96 atoms in the conventional cell
Cell: a = 11.255 Å
Ti ×16; neighbours 6 Fe at 2.46 Å, 12 Ti at 2.89–3.98 Å
Ti ×48; neighbours 4 Fe at 2.61–2.88 Å, 10 Ti at 2.89–3.00 Å
Fe ×32; neighbours 9 Ti at 2.46–2.88 Å, 3 Fe at 2.77 Å
Volume 44.6 Å³ per formula unit, formation energy -11 kcal/mol

---

### TiFe4
Space group I4/mmm (No. 139), 10 atoms in the conventional cell
Cell: a = 2.922 Å, c = 14.349 Å
Ti ×2; neighbours 10 Fe at 2.56–2.88 Å, 4 Ti at 2.92 Å
Fe ×4; neighbours 10 Fe at 2.47–3.04 Å, 4 Ti at 2.56 Å
Fe ×4; neighbours 13 Fe at 2.47–2.92 Å, 1 Ti at 2.88 Å
Volume 61.2 Å³ per formula unit, formation energy -10 kcal/mol

# Crystal structures of FeTiP2O8 (±7 meV/atom)

A) R3, 144.0 Å³ per formula unit, energy above the lowest 0 meV/atom
   Ti: 6 O at 1.85–2.06 Å
   Fe: 6 O at 2.00–2.19 Å
   P: 4 O at 1.48–1.55 Å
   O: 1 P at 1.48–1.55 Å, 0 to 1 Ti at 1.85–2.06 Å, 0 to 2 Fe at 2.00–2.19 Å

B) P2_1/m, 139.2 Å³ per formula unit, energy above the lowest 15 meV/atom
   Ti: 6 O at 1.88–2.02 Å
   Fe: 6 O at 1.96–2.26 Å
   P: 4 O at 1.49–1.56 Å
   O: 1 P at 1.49–1.56 Å, 0 to 1 Ti at 1.88–2.02 Å, 0 to 1 Fe at 1.96–2.26 Å

# Crystal structures of TiFeP (±0.5 kcal/mol)

A) Pnma, 36.8 Å³ per formula unit, energy above the lowest 0.0 kcal/mol; a = 5.973 Å, b = 3.615 Å, c = 6.823 Å
   Ti (0.522, 0.250, 0.819): 5 P at 2.55 Å, 6 Fe at 2.70–2.79 Å, 6 Ti at 3.07–3.61 Å
   Fe (0.649, 0.250, 0.440): 4 P at 2.24–2.29 Å, 2 Fe at 2.67 Å, 6 Ti at 2.70–2.79 Å
   P (0.274, 0.250, 0.378): 4 Fe at 2.24–2.29 Å, 5 Ti at 2.55 Å
B) P-62m, 36.8 Å³ per formula unit, energy above the lowest 2.1 kcal/mol; a = 5.989 Å, c = 3.555 Å
   Ti (0.581, 0.581, 0.500): 5 P at 2.51–2.53 Å, 6 Fe at 2.69–2.81 Å, 6 Ti at 3.11–3.55 Å
   Fe (0.244, 0.244, 0.000): 4 P at 2.30 Å, 2 Fe at 2.53 Å, 6 Ti at 2.69–2.81 Å
   P (0.000, 0.000, 0.500): 6 Fe at 2.30 Å, 3 Ti at 2.51 Å
   P (0.667, 0.333, 0.000): 3 Fe at 2.31 Å, 6 Ti at 2.53 Å

# Crystal structures of Fe9Ti3O16 (±18 kJ/mol)

1) P-1, 302.3 Å³ per formula unit, relative energy 0.0 kJ/mol; a = 5.959 Å, b = 10.307 Å, c = 10.399 Å, α = 98.8 °, β = 90.2 °, γ = 106.5 °
   Ti: 6 O at 1.84–2.19 Å
   Fe: 4 to 6 O at 1.87–2.19 Å
   O: 0 to 2 Ti at 1.84–2.19 Å, 2 to 4 Fe at 1.87–2.19 Å

2) Pnnm, 302.4 Å³ per formula unit, relative energy 0.4 kJ/mol; a = 8.461 Å, b = 11.939 Å, c = 5.988 Å
   Ti: 6 O at 1.94–2.04 Å
   Fe: 4 to 6 O at 1.87–2.17 Å
   O: 2 to 4 Fe at 1.87–2.17 Å, 0 to 2 Ti at 1.94–2.04 Å

# Relaxed crystal structure (±0.03 eV per atom)

LiFe5TiO8
Space group Cm (No. 8), 30 atoms in the conventional cell
Cell: a = 10.565 Å, b = 6.051 Å, c = 5.942 Å, β = 123.65 °
Li ×2 at 0.1542 0.0000 0.9391; neighbours 4 O at 1.75–1.92 Å
Ti ×2 at 0.9799 0.0000 0.4633; neighbours 6 O at 1.89–2.21 Å, 1 Fe at 2.71 Å
Fe ×2 at 0.1118 0.5000 0.8533; neighbours 4 O at 1.90–1.95 Å
Fe ×2 at 0.9068 0.5000 0.1439; neighbours 4 O at 1.91–2.09 Å
Fe ×4 at 0.7525 0.2625 0.4978; neighbours 6 O at 1.96–2.22 Å
Fe ×2 at 0.9517 0.0000 0.9807; neighbours 5 O at 1.95–2.17 Å, 1 Ti at 2.71 Å
O ×2 at 0.2338 0.5000 0.7093; neighbours 4 Fe at 1.90–2.10 Å
O ×4 at 0.0007 0.7769 0.7517; neighbours 1 Li at 1.92 Å, 3 Fe at 1.94–2.20 Å, 1 Ti at 2.10 Å
O ×2 at 0.7603 0.0000 0.2442; neighbours 1 Ti at 1.93 Å, 3 Fe at 1.95–2.22 Å
O ×2 at 0.7694 0.5000 0.2920; neighbours 1 Li at 1.75 Å, 3 Fe at 1.96–2.07 Å
O ×4 at 0.0092 0.2233 0.2730; neighbours 1 Ti at 1.89 Å, 3 Fe at 1.91–2.14 Å
O ×2 at 0.2310 0.0000 0.7353; neighbours 1 Li at 1.79 Å, 3 Fe at 2.09–2.11 Å, 1 Ti at 2.21 Å
Volume 158.1 Å³ per formula unit, formation energy -27.15 eV per formula unit

# Crystal structures of Fe7Ti3O15 (±16 kJ/mol)

A) P1, 253.0 Å³ per formula unit, energy above the lowest 6.4 kJ/mol; a = 5.048 Å, b = 5.437 Å, c = 20.897 Å, α = 94.5 °, β = 90.0 °, γ = 117.6 °
   Ti: 6 O at 1.85–2.13 Å, 0 to 1 Fe at 2.83 Å
   Fe: 6 O at 1.92–2.18 Å, 0 to 1 Ti at 2.83 Å
   O: 1 to 2 Ti at 1.85–2.13 Å, 2 to 3 Fe at 1.92–2.18 Å
B) Cc, 253.1 Å³ per formula unit, energy above the lowest 6.5 kJ/mol; a = 9.596 Å, b = 5.048 Å, c = 20.966 Å, β = 94.7 °
   Ti: 6 O at 1.84–2.18 Å, 0 to 1 Fe at 2.84 Å
   Fe: 6 O at 1.94–2.18 Å, 0 to 1 Ti at 2.84 Å
   O: 1 to 2 Ti at 1.84–2.18 Å, 2 to 3 Fe at 1.94–2.18 Å
C) P1, 253.2 Å³ per formula unit, energy above the lowest 0.0 kJ/mol; a = 5.434 Å, b = 8.747 Å, c = 11.468 Å, α = 75.3 °, β = 82.0 °, γ = 74.4 °
   Ti: 6 O at 1.85–2.17 Å
   Fe: 6 O at 1.93–2.18 Å
   O: 1 to 2 Ti at 1.85–2.17 Å, 2 to 3 Fe at 1.93–2.18 Å